# Crystal structures (calculated, from a machine-learned potential, ±1.2 kcal/mol per atom)

Be2H5AsO7
Space group P2_1/c (No. 14), 60 atoms in the conventional cell
Cell: a = 6.469 Å, b = 11.043 Å, c = 9.075 Å, β = 117.27 °
Be ×4 at 0.4204 0.8043 0.9479; neighbours 4 O at 1.60–1.68 Å
Be ×4 at 0.1833 0.5764 0.8747; neighbours 4 O at 1.60–1.63 Å
As ×4 at 0.4247 0.3840 0.7954; neighbours 4 O at 1.67 Å
H ×4 at 0.8214 0.5417 0.8675; neighbours 1 O at 0.98 Å
H ×4 at 0.8046 0.6568 0.7584; neighbours 1 O at 0.98 Å
H ×4 at 0.2813 0.6891 0.7224; neighbours 1 O at 0.96 Å
H ×4 at 0.0770 0.9138 0.8756; neighbours 1 O at 0.99 Å
H ×4 at 0.2940 0.9803 0.0133; neighbours 1 O at 0.98 Å
O ×4 at 0.9130 0.5974 0.8360; neighbours 2 H at 0.98 Å, 1 Be at 1.63 Å
O ×4 at 0.2330 0.8997 0.9684; neighbours 2 H at 0.98 Å, 1 Be at 1.68 Å
O ×4 at 0.2771 0.6967 0.8265; neighbours 1 H at 0.96 Å, 2 Be at 1.60 Å
O ×4 at 0.5832 0.8818 0.8916; neighbours 1 Be at 1.61 Å, 1 As at 1.67 Å
O ×4 at 0.5784 0.7570 0.1375; neighbours 1 Be at 1.63 Å, 1 As at 1.68 Å
O ×4 at 0.1857 0.4594 0.7685; neighbours 1 Be at 1.62 Å, 1 As at 1.67 Å
O ×4 at 0.3305 0.5467 0.0708; neighbours 1 Be at 1.62 Å, 1 As at 1.67 Å
Volume 144.1 Å³ per formula unit, formation energy -614 kcal/mol

---

K4BeAs2
Space group R-3m (No. 166), 21 atoms in the conventional cell
Cell: a = 5.626 Å, c = 25.707 Å
K ×6 at 0.3333 0.6667 0.2900; neighbours 3 As at 3.39 Å, 3 Be at 3.43 Å, 7 K at 3.86–4.32 Å
K ×6 at 0.0000 0.0000 0.2086; neighbours 4 As at 3.29–3.44 Å, 7 K at 3.86–4.32 Å
Be ×3 at 0.0000 0.0000 0.0000; neighbours 2 As at 2.07 Å, 6 K at 3.43 Å
As ×6 at 0.6667 0.3333 0.2528; neighbours 1 Be at 2.07 Å, 7 K at 3.29–3.44 Å
Volume 234.9 Å³ per formula unit, formation energy -84 kcal/mol
Same arrangement of atoms: K4ZnP2, K4ZnAs2

---

LiBeAs
Space group P4/nmm (No. 129), 6 atoms in the conventional cell, origin choice 2
Cell: a = 3.722 Å, c = 6.155 Å
Li ×2 at 0.7500 0.7500 0.3503; neighbours 5 As at 2.62–2.74 Å
Be ×2 at 0.7500 0.2500 0.0000; neighbours 4 As at 2.32 Å
As ×2 at 0.7500 0.7500 0.7762; neighbours 4 Be at 2.32 Å, 5 Li at 2.62–2.74 Å
Volume 42.6 Å³ per formula unit, formation energy -42 kcal/mol
Same arrangement of atoms: LaSF, YbClF, KAgSe

---

LiBeAsO5
Space group P1 (No. 1), 32 atoms in the conventional cell
Cell: a = 4.849 Å, b = 7.982 Å, c = 10.045 Å, α = 90.00 °, β = 89.93 °, γ = 89.99 °
Li ×1 at 0.8410 0.1997 0.6915; neighbours 4 O at 1.86–2.42 Å
Li ×1 at 0.3402 0.7991 0.3077; neighbours 4 O at 1.87–2.40 Å
Li ×1 at 0.3403 0.7006 0.8075; neighbours 4 O at 1.87–2.38 Å
Li ×1 at 0.8412 0.3002 0.1912; neighbours 4 O at 1.86–2.44 Å
Be ×1 at 0.3363 0.3800 0.6440; neighbours 4 O at 1.60–1.65 Å
Be ×1 at 0.8337 0.6192 0.3564; neighbours 4 O at 1.60–1.64 Å
Be ×1 at 0.8338 0.8805 0.8565; neighbours 4 O at 1.60–1.64 Å
Be ×1 at 0.3362 0.1197 0.1441; neighbours 4 O at 1.60–1.65 Å
As ×1 at 0.3341 0.0883 0.8446; neighbours 4 O at 1.65–1.69 Å
As ×1 at 0.8322 0.9127 0.1557; neighbours 4 O at 1.65–1.69 Å
As ×1 at 0.8320 0.5870 0.6557; neighbours 4 O at 1.65–1.69 Å
As ×1 at 0.3343 0.4114 0.3446; neighbours 4 O at 1.65–1.69 Å
O ×1 at 0.2794 0.3279 0.4928; neighbours 1 Be at 1.60 Å, 1 As at 1.65 Å
O ×1 at 0.7629 0.6671 0.5075; neighbours 1 Be at 1.60 Å, 1 As at 1.65 Å
O ×1 at 0.7636 0.8324 0.0076; neighbours 1 Be at 1.60 Å, 1 As at 1.65 Å
O ×1 at 0.2786 0.1717 0.9929; neighbours 1 Be at 1.60 Å, 1 As at 1.65 Å
O ×1 at 0.2158 0.2213 0.7292; neighbours 1 Be at 1.64 Å, 1 As at 1.67 Å, 1 Li at 1.86 Å
O ×1 at 0.7180 0.7807 0.2729; neighbours 1 Be at 1.64 Å, 1 As at 1.67 Å, 1 Li at 1.87 Å
O ×1 at 0.7180 0.7192 0.7728; neighbours 1 Be at 1.64 Å, 1 As at 1.67 Å, 1 Li at 1.87 Å
O ×1 at 0.2158 0.2784 0.2293; neighbours 1 Be at 1.64 Å, 1 As at 1.67 Å, 1 Li at 1.86 Å
O ×1 at 0.6608 0.4052 0.6774; neighbours 1 Be at 1.62 Å, 1 As at 1.69 Å, 1 Li at 1.86 Å
O ×1 at 0.1598 0.5929 0.3265; neighbours 1 Be at 1.62 Å, 1 As at 1.69 Å, 1 Li at 1.87 Å
O ×1 at 0.1598 0.9069 0.8264; neighbours 1 Be at 1.62 Å, 1 As at 1.69 Å, 1 Li at 1.87 Å
O ×1 at 0.6609 0.0946 0.1771; neighbours 1 Be at 1.62 Å, 1 As at 1.69 Å, 1 Li at 1.86 Å
O ×1 at 0.1688 0.5520 0.6853; neighbours 1 Be at 1.65 Å, 1 As at 1.68 Å, 1 Li at 1.90 Å
O ×1 at 0.6681 0.4495 0.3096; neighbours 1 Be at 1.64 Å, 1 As at 1.68 Å, 1 Li at 1.88 Å
O ×1 at 0.6680 0.0503 0.8099; neighbours 1 Be at 1.64 Å, 1 As at 1.68 Å, 1 Li at 1.88 Å
O ×1 at 0.1689 0.9478 0.1855; neighbours 1 Be at 1.65 Å, 1 As at 1.68 Å, 1 Li at 1.90 Å
O ×1 at 0.9572 0.4808 0.0036; neighbours 1 O at 1.20 Å, 1 Li at 2.44 Å
O ×1 at 0.1801 0.5463 0.9955; neighbours 1 O at 1.20 Å, 1 Li at 2.38 Å
O ×1 at 0.1712 0.9551 0.4953; neighbours 1 O at 1.20 Å, 1 Li at 2.40 Å
O ×1 at 0.9490 0.0215 0.5033; neighbours 1 O at 1.20 Å, 1 Li at 2.42 Å
Volume 97.2 Å³ per formula unit, formation energy -362 kcal/mol

---

MgBe2As2
Space group P-3m1 (No. 164), 5 atoms in the conventional cell
Cell: a = 3.766 Å, c = 6.391 Å
Mg ×1 at 0.0000 0.0000 0.0000; neighbours 6 As at 2.75 Å
Be ×2 at 0.6667 0.3333 0.3740; neighbours 4 As at 2.29–2.32 Å
As ×2 at 0.3333 0.6667 0.2635; neighbours 4 Be at 2.29–2.32 Å, 3 Mg at 2.75 Å
Volume 78.5 Å³ per formula unit, formation energy -56 kcal/mol
Same arrangement of atoms: Ho2SO2, Pr2SO2, Ce2SO2, Nd2TeS2

---

Be2AsO9
Space group P-1 (No. 2), 48 atoms in the conventional cell
Cell: a = 7.428 Å, b = 7.726 Å, c = 11.777 Å, α = 99.88 °, β = 95.44 °, γ = 97.08 °
Be ×2 at 0.5479 0.8841 0.1737; neighbours 4 O at 1.53–1.70 Å
Be ×2 at 0.9009 0.0673 0.5582; neighbours 4 O at 1.56–1.66 Å
Be ×2 at 0.8377 0.6359 0.1444; neighbours 4 O at 1.52–1.81 Å
Be ×2 at 0.6371 0.4021 0.6242; neighbours 4 O at 1.55–1.86 Å
As ×2 at 0.7181 0.7638 0.3657; neighbours 4 O at 1.66–1.70 Å
As ×2 at 0.8024 0.2083 0.7930; neighbours 4 O at 1.67 Å
O ×2 at 0.9564 0.3193 0.1625; neighbours 1 O at 1.24 Å
O ×2 at 0.4872 0.6889 0.7445; neighbours 1 O at 1.25 Å
O ×2 at 0.6293 0.9165 0.3023; neighbours 1 Be at 1.54 Å, 1 As at 1.67 Å
O ×2 at 0.8738 0.0676 0.6882; neighbours 1 Be at 1.56 Å, 1 As at 1.67 Å
O ×2 at 0.6606 0.7364 0.0940; neighbours 1 O at 1.35 Å, 2 Be at 1.70 Å
O ×2 at 0.7973 0.3511 0.5418; neighbours 1 O at 1.33 Å, 1 Be at 1.65 Å
O ×2 at 0.8129 0.6250 0.2722; neighbours 1 Be at 1.55 Å, 1 As at 1.67 Å
O ×2 at 0.6982 0.3693 0.7476; neighbours 1 Be at 1.55 Å, 1 As at 1.68 Å
O ×2 at 0.7367 0.4158 0.0691; neighbours 1 O at 1.29 Å, 1 Be at 1.81 Å
O ×2 at 0.7138 0.6453 0.6462; neighbours 1 O at 1.28 Å, 1 Be at 1.86 Å
O ×2 at 0.8880 0.8735 0.4696; neighbours 2 Be at 1.66 Å, 1 As at 1.70 Å
O ×2 at 0.6510 0.0991 0.8622; neighbours 1 Be at 1.53 Å, 1 As at 1.68 Å
O ×2 at 0.5656 0.6508 0.4304; neighbours 1 Be at 1.56 Å, 1 As at 1.66 Å
O ×2 at 0.9789 0.3013 0.8933; neighbours 1 Be at 1.52 Å, 1 As at 1.68 Å
O ×2 at 0.7435 0.1775 0.5070; neighbours 1 O at 1.33 Å, 1 Be at 1.66 Å
O ×2 at 0.7086 0.9053 0.0810; neighbours 1 O at 1.35 Å, 1 Be at 1.70 Å
O ×2 at 0.1900 0.7160 0.9021; neighbours 2 O at 1.24–1.29 Å
O ×2 at 0.3733 0.2464 0.2935; neighbours 2 O at 1.25–1.28 Å
Volume 164.0 Å³ per formula unit, formation energy -324 kcal/mol